Mixtures of solids and their lowest-energy products at 0 K (computed, machine-learned potential)

WF6 + Rh: no products of lower energy found
PuF4 + Hg: no products of lower energy found
PmN + Tb -> Pm + TbN   -34 ± 20 kJ/mol

* * *

YI3 + PtI4: no products of lower energy found

RhBr3 + La ⟶ Rh + LaBr3
Formation energies (eV): RhBr3 -2.08; La 0.00; Rh 0.00; LaBr3 -9.17.
ΔE = 1×(0.00) + 1×(-9.17) − 1×(-2.08) − 1×(0.00) = -7.09 ± 0.1 eV

BiBr3 + La ⟶ Bi + LaBr3
Formation energies (eV): BiBr3 -2.70; La 0.00; Bi 0.00; LaBr3 -9.17.
ΔE = 1×(0.00) + 1×(-9.17) − 1×(-2.70) − 1×(0.00) = -6.47 ± 0.1 eV

2 InBr3 + 3 Ca ⟶ 2 In + 3 CaBr2
Formation energies (eV): InBr3 -3.948; Ca 0.000; In 0.000; CaBr2 -6.963.
ΔE = 2×(0.000) + 3×(-6.963) − 2×(-3.948) − 3×(0.000) ≈ -12.99 ± 0.2 eV

4 AsBr3 + 3 Zr ⟶ 4 As + 3 ZrBr4
Formation energies (eV): AsBr3 -1.9334; Zr 0.0000; As 0.0000; ZrBr4 -7.2228.
ΔE = 4×(0.0000) + 3×(-7.2228) − 4×(-1.9334) − 3×(0.0000) ≈ -13.93 ± 0.4 eV

InF3 + Sc ⟶ In + ScF3
Formation energies (eV): InF3 -10.993840; Sc 0.000000; In 0.000000; ScF3 -17.128760.
ΔE = 1×(0.000000) + 1×(-17.128760) − 1×(-10.993840) − 1×(0.000000) ≈ -6.13 ± 0.1 eV

Ho2O3 + SrO ⟶ SrHo2O4
Formation energies (eV): Ho2O3 -19.57; SrO -6.15; SrHo2O4 -25.87.
ΔE = 1×(-25.87) − 1×(-19.57) − 1×(-6.15) = -0.15 ± 0.12 eV

3 B2O3 + 3 MgO ⟶ Mg2B2O5 + MgB4O7
Formation energies (eV): B2O3 -13.420; MgO -6.257; Mg2B2O5 -26.914; MgB4O7 -34.036.
ΔE = 1×(-26.914) + 1×(-34.036) − 3×(-13.420) − 3×(-6.257) ≈ -1.92 ± 0.3 eV

* * *

3 PbS + 2 Er = 3 Pb + Er2S3   -869 ± 30 kJ/mol
Sm2Te3 + Os: no products of lower energy found